Relaxed crystal structures (computed, ±0.7 kcal/mol per atom)

### LiMnF5
Space group P-1 (No. 2), 14 atoms in the conventional cell
Cell: a = 5.422 Å, b = 5.423 Å, c = 6.954 Å, α = 102.35 °, β = 102.05 °, γ = 108.42 °
Li ×2 at 0.6843 0.3166 0.2496; neighbours 4 F at 1.84–1.86 Å
Mn ×1 at 0.0000 0.0000 0.5000; neighbours 6 F at 1.77–1.86 Å
Mn ×1 at 0.0000 0.0000 0.0000; neighbours 6 F at 1.77–1.86 Å
F ×2 at 0.9253 0.0771 0.7507; neighbours 2 Mn at 1.86 Å
F ×2 at 0.7095 0.0606 0.3853; neighbours 1 Mn at 1.77 Å, 1 Li at 1.86 Å
F ×2 at 0.0539 0.7055 0.8821; neighbours 1 Mn at 1.77 Å, 1 Li at 1.86 Å
F ×2 at 0.7945 0.6503 0.4436; neighbours 1 Mn at 1.78 Å, 1 Li at 1.84 Å
F ×2 at 0.3508 0.1998 0.0548; neighbours 1 Mn at 1.78 Å, 1 Li at 1.84 Å
Volume 90.4 Å³ per formula unit, formation energy -420 kcal/mol

---

### MgZn4Fe4O10
Space group P1 (No. 1), 19 atoms in the conventional cell
Cell: a = 3.218 Å, b = 7.831 Å, c = 10.010 Å, α = 86.52 °, β = 85.45 °, γ = 88.71 °
Mg ×1 at 0.2625 0.1232 0.1250; neighbours 5 O at 1.94–2.27 Å
Zn ×1 at 0.4651 0.5726 0.8754; neighbours 4 O at 1.91–2.03 Å
Zn ×1 at 0.5704 0.4410 0.1410; neighbours 4 O at 1.91–2.13 Å
Zn ×1 at 0.5219 0.0442 0.6404; neighbours 4 O at 1.87–2.07 Å
Zn ×1 at 0.6280 0.9248 0.3681; neighbours 4 O at 1.91–2.11 Å
Fe ×1 at 0.0518 0.6758 0.5926; neighbours 4 O at 1.79–1.97 Å
Fe ×1 at 0.0466 0.2973 0.4182; neighbours 4 O at 1.78–1.94 Å
Fe ×1 at 0.9806 0.8056 0.0950; neighbours 4 O at 1.96–2.10 Å
Fe ×1 at 0.9080 0.2106 0.8845; neighbours 4 O at 1.88–2.11 Å
O ×1 at 0.0704 0.5026 0.4835; neighbours 2 Fe at 1.78 Å
O ×1 at 0.1552 0.9235 0.2645; neighbours 2 Zn at 1.91 Å, 1 Mg at 2.05 Å, 1 Fe at 2.10 Å
O ×1 at 0.0520 0.3322 0.2246; neighbours 1 Fe at 1.94 Å, 2 Zn at 1.97–1.99 Å, 1 Mg at 2.04 Å
O ×1 at 0.9902 0.6153 0.7742; neighbours 1 Fe at 1.85 Å, 2 Zn at 1.91 Å
O ×1 at 0.4983 0.6658 0.0592; neighbours 2 Zn at 1.91–2.03 Å, 2 Fe at 1.99 Å
O ×1 at 0.4042 0.3336 0.9627; neighbours 2 Fe at 2.00–2.11 Å, 2 Zn at 2.02–2.13 Å, 1 Mg at 2.27 Å
O ×1 at 0.0000 0.1070 0.7204; neighbours 2 Zn at 1.87 Å, 1 Fe at 1.88 Å
O ×1 at 0.5551 0.8137 0.5539; neighbours 2 Fe at 1.96 Å, 2 Zn at 2.00–2.05 Å
O ×1 at 0.7912 0.0372 0.0418; neighbours 2 Mg at 1.94–1.96 Å, 2 Fe at 1.96–2.03 Å
O ×1 at 0.5485 0.1657 0.4501; neighbours 2 Fe at 1.92 Å, 2 Zn at 2.07–2.11 Å
Volume 251.0 Å³ per formula unit, formation energy -735 kcal/mol